Bond lengths by coordination number (computed, machine-learned potential)

bond	neighbours	average length, median (Å)	average length, middle 80% (Å)	crystals	example
Mn–S	4	2.43	2.35–2.45	79	BaPr2MnS5
Mn–S	5	2.45	2.36–2.64	7	Mg2La3MnS8
Mn–S	6	2.57	2.41–2.63	170	CaMnS2

* * *

Mg2Mn3AS8, A = Ti, V, Cr and Ni, space group R-3m (No. 166) (±0.03 eV/atom)

compound: Mg2Mn3TiS8, Mg2Mn3VS8, Mg2Mn3CrS8, Mg2Mn3NiS8
a (Å): 7.284, 7.232, 7.213, 7.195
c (Å): 17.880, 17.776, 17.720, 17.490
volume per formula unit (Å³): 273.8, 268.4, 266.2, 261.3
A–S distance (Å): 2.44, 2.43, 2.41, 2.41
formation energy from the elements (eV/atom): -1.182, -1.073, -1.052, -0.922

* * *

Polymorphs of MgMn8S8O24 (±30 kJ/mol)

1) P-1, 571.1 Å³ per formula unit, relative energy 91.7 kJ/mol; a = 5.370 Å, b = 8.345 Å, c = 13.051 Å, α = 86.5 °, β = 87.7 °, γ = 78.2 °
   Mn: 5 to 6 O at 2.11–2.31 Å
   S: 3 O at 1.52–1.56 Å
   O: 1 S at 1.52–1.56 Å, 1 to 2 Mn at 2.11–2.31 Å
2) P1, 592.8 Å³ per formula unit, relative energy 0.0 kJ/mol; a = 5.210 Å, b = 9.022 Å, c = 13.007 Å, α = 84.3 °, β = 83.4 °, γ = 78.2 °
   Mg: 3 O at 1.96–2.16 Å
   Mn: 3 to 7 O at 2.09–2.54 Å
   S: 3 O at 1.51–1.58 Å
   O: 1 S at 1.51–1.58 Å, 0 to 3 Mn at 2.09–2.54 Å, 0 to 1 Mg at 1.96–2.16 Å